# Relaxed crystal structures (computed, machine-learned potential, ±1.5 kcal/mol per atom)

PuUH4C2P4O16
Space group P2_1/m (No. 11), 56 atoms in the conventional cell
Cell: a = 5.538 Å, b = 19.081 Å, c = 6.755 Å, β = 97.87 °
Pu ×2 at 0.1227 0.2500 0.6798; neighbours 7 O at 1.79–2.29 Å
U ×2 at 0.0000 0.5000 0.0000; neighbours 6 O at 1.78–2.31 Å
P ×4 at 0.3227 0.3591 0.3018; neighbours 3 O at 1.50–1.64 Å, 1 C at 1.78 Å
P ×4 at 0.6181 0.3706 0.7121; neighbours 3 O at 1.51 Å, 1 C at 1.79 Å
H ×4 at 0.3634 0.4521 0.5240; neighbours 1 C at 1.09 Å
H ×4 at 0.6381 0.4393 0.4165; neighbours 1 C at 1.09 Å
C ×4 at 0.4940 0.4134 0.4843; neighbours 2 H at 1.09 Å, 2 P at 1.78 Å
O ×4 at 0.4154 0.3242 0.7709; neighbours 1 P at 1.53 Å, 1 Pu at 2.18 Å
O ×4 at 0.1275 0.4939 0.7724; neighbours 1 U at 1.78 Å
O ×4 at 0.2209 0.4035 0.1275; neighbours 1 P at 1.50 Å, 1 U at 2.31 Å
O ×2 at 0.0897 0.2500 0.9393; neighbours 1 Pu at 1.79 Å
O ×2 at 0.5901 0.2500 0.3320; neighbours 2 O at 1.44 Å
O ×4 at 0.1474 0.3156 0.3994; neighbours 1 P at 1.50 Å, 1 Pu at 2.29 Å
O ×4 at 0.5174 0.3094 0.2056; neighbours 1 O at 1.44 Å, 1 P at 1.64 Å
O ×4 at 0.6965 0.4260 0.8682; neighbours 1 P at 1.51 Å, 1 U at 2.28 Å
O ×4 at 0.8313 0.3270 0.6603; neighbours 1 P at 1.52 Å, 1 Pu at 2.17 Å
Volume 353.6 Å³ per formula unit, formation energy -1147 kcal/mol

---

RhH12C4P2O4
Space group C2/c (No. 15), 184 atoms in the conventional cell
Cell: a = 17.712 Å, b = 11.322 Å, c = 9.355 Å, β = 99.40 °
P ×4 at 0.0000 0.8566 0.2500; neighbours 2 O at 1.53 Å, 2 C at 1.78 Å
P ×4 at 0.0000 0.3539 0.2500; neighbours 2 O at 1.53 Å, 2 C at 1.80 Å
P ×8 at 0.3416 0.6078 0.1745; neighbours 2 O at 1.52 Å, 2 C at 1.79 Å
H ×8 at 0.9033 0.7167 0.1649; neighbours 1 C at 1.09 Å
H ×8 at 0.8749 0.8197 0.2921; neighbours 1 C at 1.09 Å
H ×8 at 0.9367 0.7018 0.3561; neighbours 1 C at 1.09 Å
H ×8 at 0.1021 0.4961 0.2651; neighbours 1 C at 1.09 Å
H ×8 at 0.1144 0.3925 0.4108; neighbours 1 C at 1.09 Å
H ×8 at 0.0494 0.5127 0.4102; neighbours 1 C at 1.09 Å
H ×8 at 0.8144 0.2905 0.2748; neighbours 1 C at 1.09 Å
H ×8 at 0.2407 0.6868 0.2864; neighbours 1 C at 1.09 Å
H ×8 at 0.7438 0.2596 0.1196; neighbours 1 C at 1.09 Å
H ×8 at 0.3194 0.4283 0.0449; neighbours 1 C at 1.09 Å
H ×8 at 0.2459 0.5316 0.9872; neighbours 1 C at 1.09 Å
H ×8 at 0.2466 0.4546 0.1535; neighbours 1 C at 1.09 Å
Rh ×8 at 0.9937 0.1078 0.3780; neighbours 5 O at 2.04–2.30 Å, 1 Rh at 2.44 Å
C ×8 at 0.9208 0.7636 0.2668; neighbours 3 H at 1.09 Å, 1 P at 1.78 Å
C ×8 at 0.0734 0.4488 0.3425; neighbours 3 H at 1.09 Å, 1 P at 1.80 Å
C ×8 at 0.7785 0.2224 0.2159; neighbours 3 H at 1.09 Å, 1 P at 1.79 Å
C ×8 at 0.2822 0.4943 0.0818; neighbours 3 H at 1.09 Å, 1 P at 1.79 Å
O ×8 at 0.0221 0.9312 0.3872; neighbours 1 P at 1.53 Å, 2 Rh at 2.06–2.30 Å
O ×8 at 0.9652 0.2837 0.3625; neighbours 1 P at 1.53 Å, 1 Rh at 2.05 Å
O ×8 at 0.3824 0.5572 0.3175; neighbours 1 P at 1.52 Å, 1 Rh at 2.04 Å
O ×8 at 0.8930 0.1584 0.0739; neighbours 1 P at 1.52 Å, 1 Rh at 2.06 Å
Volume 231.4 Å³ per formula unit, formation energy -352 kcal/mol

---

RuH18C6P3S6O6
Space group P-1 (No. 2), 80 atoms in the conventional cell
Cell: a = 8.817 Å, b = 8.846 Å, c = 12.680 Å, α = 84.58 °, β = 84.60 °, γ = 76.83 °
P ×2 at 0.6524 0.7099 0.6487; neighbours 2 O at 1.58 Å, 2 S at 1.99 Å
P ×2 at 0.2910 0.3439 0.8526; neighbours 2 O at 1.57 Å, 2 S at 1.99–2.01 Å
P ×2 at 0.0645 0.9379 0.7494; neighbours 2 O at 1.57 Å, 2 S at 1.99–2.02 Å
H ×2 at 0.6926 0.0902 0.6650; neighbours 1 C at 1.09 Å
H ×2 at 0.9068 0.3121 0.8367; neighbours 1 C at 1.09 Å
H ×2 at 0.5911 0.9848 0.7638; neighbours 1 C at 1.09 Å
H ×2 at 0.0175 0.4065 0.7369; neighbours 1 C at 1.09 Å
H ×2 at 0.5165 0.0399 0.6364; neighbours 1 C at 1.09 Å
H ×2 at 0.9601 0.4875 0.8621; neighbours 1 C at 1.09 Å
H ×2 at 0.9032 0.4069 0.5214; neighbours 1 C at 1.09 Å
H ×2 at 0.5945 0.0913 0.9791; neighbours 1 C at 1.09 Å
H ×2 at 0.6954 0.4518 0.5214; neighbours 1 C at 1.09 Å
H ×2 at 0.5516 0.2981 0.9799; neighbours 1 C at 1.09 Å
H ×2 at 0.7862 0.3807 0.6419; neighbours 1 C at 1.09 Å
H ×2 at 0.6196 0.2086 0.8586; neighbours 1 C at 1.09 Å
H ×2 at 0.0523 0.1665 0.5134; neighbours 1 C at 1.08 Å
H ×2 at 0.8385 0.9474 0.9855; neighbours 1 C at 1.08 Å
H ×2 at 0.1824 0.9869 0.5475; neighbours 1 C at 1.09 Å
H ×2 at 0.0158 0.8160 0.9481; neighbours 1 C at 1.09 Å
H ×2 at 0.2074 0.1625 0.5953; neighbours 1 C at 1.09 Å
H ×2 at 0.8357 0.7941 0.9041; neighbours 1 C at 1.09 Å
Ru ×2 at 0.3364 0.6562 0.7522; neighbours 6 S at 2.34–2.48 Å
C ×2 at 0.6217 0.0038 0.6791; neighbours 3 H at 1.09 Å, 1 O at 1.44 Å
C ×2 at 0.9956 0.3803 0.8219; neighbours 3 H at 1.09 Å, 1 O at 1.44 Å
C ×2 at 0.7942 0.4509 0.5671; neighbours 3 H at 1.09 Å, 1 O at 1.44 Å
C ×2 at 0.5505 0.2006 0.9340; neighbours 3 H at 1.09 Å, 1 O at 1.44 Å
C ×2 at 0.1228 0.0999 0.5746; neighbours 3 H at 1.08 Å, 1 O at 1.45 Å
C ×2 at 0.9015 0.8769 0.9232; neighbours 3 H at 1.08 Å, 1 O at 1.45 Å
S ×2 at 0.6098 0.6267 0.7973; neighbours 1 P at 1.99 Å, 1 Ru at 2.48 Å
S ×2 at 0.3720 0.3878 0.7040; neighbours 1 P at 1.99 Å, 1 Ru at 2.45 Å
S ×2 at 0.4546 0.7336 0.5785; neighbours 1 P at 1.99 Å, 1 Ru at 2.45 Å
S ×2 at 0.2721 0.5439 0.9218; neighbours 1 P at 2.01 Å, 1 Ru at 2.36 Å
S ×2 at 0.2693 0.9162 0.8100; neighbours 1 P at 1.99 Å, 1 Ru at 2.41 Å
S ×2 at 0.0878 0.7311 0.6877; neighbours 1 P at 2.02 Å, 1 Ru at 2.34 Å
O ×2 at 0.7175 0.8628 0.6396; neighbours 1 C at 1.44 Å, 1 P at 1.58 Å
O ×2 at 0.1346 0.2844 0.8648; neighbours 1 C at 1.44 Å, 1 P at 1.57 Å
O ×2 at 0.7978 0.6077 0.5871; neighbours 1 C at 1.44 Å, 1 P at 1.58 Å
O ×2 at 0.3918 0.1993 0.9154; neighbours 1 C at 1.44 Å, 1 P at 1.57 Å
O ×2 at 0.0165 0.0813 0.6667; neighbours 1 C at 1.45 Å, 1 P at 1.57 Å
O ×2 at 0.9178 0.9822 0.8304; neighbours 1 C at 1.45 Å, 1 P at 1.57 Å
Volume 477.9 Å³ per formula unit, formation energy -504 kcal/mol